# Crystal structure (computed, machine-learned potential, ±0.7 kcal/mol per atom)

### ZnPr2P2O
Space group P-3m1 (No. 164), 6 atoms in the conventional cell
Cell: a = 3.935 Å, c = 8.640 Å
Pr ×2; neighbours 3 O at 2.67 Å, 3 P at 2.76 Å, 3 Zn at 3.69 Å
Zn ×1; neighbours 6 P at 2.64 Å, 6 Pr at 3.69 Å
P ×2; neighbours 3 Zn at 2.64 Å, 3 Pr at 2.76 Å
O ×1; neighbours 6 Pr at 2.67 Å
Volume 115.8 Å³ per formula unit, formation energy -205 kcal/mol